Crystal structures (computed, from a machine-learned potential, ±0.03 eV per atom)

### NaV3O8
Space group P-1 (No. 2), 24 atoms in the conventional cell
Cell: a = 3.596 Å, b = 7.167 Å, c = 11.990 Å, α = 73.23 °, β = 89.88 °, γ = 89.91 °
Na ×2 at 0.7477 0.1685 0.3233; neighbours 6 O at 2.33–2.41 Å
V ×2 at 0.2445 0.1107 0.0777; neighbours 6 O at 1.61–2.31 Å
V ×2 at 0.2488 0.3177 0.5424; neighbours 5 O at 1.62–1.98 Å
V ×2 at 0.2912 0.2710 0.8117; neighbours 6 O at 1.60–2.23 Å
O ×2 at 0.7449 0.0329 0.0713; neighbours 4 V at 1.89–2.31 Å
O ×2 at 0.2450 0.1951 0.1887; neighbours 1 V at 1.61 Å, 2 Na at 2.38–2.40 Å
O ×2 at 0.2482 0.1853 0.4537; neighbours 1 V at 1.62 Å, 2 Na at 2.40 Å
O ×2 at 0.2480 0.1559 0.6791; neighbours 2 V at 1.71–2.00 Å, 1 Na at 2.33 Å
O ×2 at 0.7592 0.1958 0.8280; neighbours 3 V at 1.76–2.16 Å
O ×2 at 0.7143 0.5078 0.2691; neighbours 1 V at 1.60 Å, 1 Na at 2.33 Å
O ×2 at 0.7496 0.3999 0.5413; neighbours 3 V at 1.89–1.98 Å
O ×2 at 0.7566 0.6850 0.0413; neighbours 2 V at 1.72–1.89 Å
Volume 147.9 Å³ per formula unit, formation energy -28.57 eV per formula unit

### NaV3O6
Space group Cm (No. 8), 20 atoms in the conventional cell
Cell: a = 10.042 Å, b = 5.269 Å, c = 5.069 Å, β = 116.85 °
Na ×2 at 0.0310 0.5000 0.6415; neighbours 7 O at 2.28–2.87 Å
V ×2 at 0.4783 0.5000 0.0087; neighbours 6 O at 1.97–2.07 Å
V ×2 at 0.2516 0.5000 0.3882; neighbours 5 O at 1.66–1.94 Å
V ×2 at 0.2090 0.0000 0.6185; neighbours 5 O at 1.66–1.94 Å
O ×4 at 0.3615 0.2557 0.6951; neighbours 3 V at 1.93–1.97 Å, 1 Na at 2.28 Å
O ×4 at 0.0981 0.7528 0.3179; neighbours 3 V at 1.93–1.97 Å, 1 Na at 2.43 Å
O ×2 at 0.3073 0.5000 0.1264; neighbours 2 V at 1.66–2.06 Å, 1 Na at 2.75 Å
O ×2 at 0.1379 0.0000 0.8574; neighbours 2 V at 1.66–2.07 Å, 2 Na at 2.87 Å
Volume 119.6 Å³ per formula unit, formation energy -24.86 eV per formula unit